## Relaxed crystal structures (calculated, from a machine-learned potential, ±1.5 kcal/mol per atom)

Ca3UN4
Space group I4/mmm (No. 139), 16 atoms in the conventional cell
Cell: a = 4.872 Å, c = 9.861 Å
Ca ×4 at 0.5000 0.0000 0.7500; neighbours 6 N at 2.47 Å
Ca ×2 at 0.5000 0.5000 0.0000; neighbours 6 N at 2.44–2.93 Å
U ×2 at 0.0000 0.0000 0.0000; neighbours 6 N at 2.00–2.44 Å
N ×4 at 0.5000 0.0000 0.0000; neighbours 4 Ca at 2.44–2.47 Å, 2 U at 2.44 Å
N ×4 at 0.5000 0.5000 0.7031; neighbours 1 U at 2.00 Å, 5 Ca at 2.48–2.93 Å
Volume 117.0 Å³ per formula unit, formation energy -254 kcal/mol

---

K2BP2O8
Space group Cc (No. 9), 52 atoms in the conventional cell
Cell: a = 10.140 Å, b = 10.039 Å, c = 8.798 Å, β = 123.07 °
K ×4 at 0.4499 0.3036 0.2847; neighbours 9 O at 2.73–3.54 Å
K ×4 at 0.0312 0.4306 0.2023; neighbours 8 O at 2.68–3.28 Å
B ×4 at 0.1260 0.1268 0.4999; neighbours 4 O at 1.43–1.49 Å
P ×4 at 0.1949 0.0644 0.2480; neighbours 4 O at 1.50–1.59 Å
P ×4 at 0.8172 0.1833 0.2531; neighbours 4 O at 1.52 Å
O ×4 at 0.1297 0.1952 0.1550; neighbours 1 P at 1.50 Å, 3 K at 2.68–3.00 Å
O ×4 at 0.2832 0.5385 0.1898; neighbours 1 P at 1.53 Å, 2 K at 2.75–2.83 Å
O ×4 at 0.2197 0.3189 0.8376; neighbours 1 P at 1.53 Å, 3 K at 2.80–3.30 Å
O ×4 at 0.8677 0.4552 0.8304; neighbours 1 P at 1.50 Å, 3 K at 2.71–2.82 Å
O ×4 at 0.1545 0.0365 0.3957; neighbours 1 B at 1.43 Å, 1 P at 1.59 Å, 2 K at 2.92–3.28 Å
O ×4 at 0.9907 0.2173 0.3858; neighbours 1 B at 1.49 Å, 1 P at 1.53 Å, 1 K at 2.84 Å
O ×4 at 0.2645 0.2175 0.5990; neighbours 1 B at 1.49 Å, 1 P at 1.52 Å, 1 K at 2.77 Å
O ×4 at 0.0957 0.0564 0.6189; neighbours 1 B at 1.43 Å, 1 P at 1.59 Å, 2 K at 2.94–3.54 Å
Volume 187.6 Å³ per formula unit, formation energy -724 kcal/mol

---

Mg14FeNbO16
Space group Pmmm (No. 47), 32 atoms in the conventional cell
Cell: a = 4.245 Å, b = 8.437 Å, c = 8.477 Å
Mg ×1 at 0.5000 0.0000 0.5000; neighbours 6 O at 2.04–2.12 Å
Mg ×1 at 0.5000 0.5000 0.5000; neighbours 6 O at 2.02–2.12 Å
Mg ×2 at 0.0000 0.7552 0.0000; neighbours 6 O at 2.07–2.15 Å
Mg ×2 at 0.0000 0.7511 0.5000; neighbours 6 O at 2.10–2.13 Å
Mg ×2 at 0.0000 0.0000 0.7500; neighbours 6 O at 2.11 Å
Mg ×2 at 0.0000 0.5000 0.7449; neighbours 6 O at 2.08–2.16 Å
Mg ×4 at 0.5000 0.7531 0.7463; neighbours 6 O at 2.08–2.15 Å
Nb ×1 at 0.5000 0.5000 0.0000; neighbours 6 O at 2.12–2.22 Å
Fe ×1 at 0.5000 0.0000 0.0000; neighbours 6 O at 2.02–2.20 Å
O ×2 at 0.5000 0.0000 0.7407; neighbours 5 Mg at 2.04–2.12 Å, 1 Fe at 2.20 Å
O ×2 at 0.5000 0.5000 0.7383; neighbours 5 Mg at 2.02–2.14 Å, 1 Nb at 2.22 Å
O ×4 at 0.0000 0.7494 0.7511; neighbours 6 Mg at 2.10–2.13 Å
O ×1 at 0.0000 0.0000 0.0000; neighbours 4 Mg at 2.07–2.12 Å, 2 Fe at 2.12 Å
O ×1 at 0.0000 0.5000 0.0000; neighbours 2 Nb at 2.12 Å, 4 Mg at 2.15 Å
O ×1 at 0.0000 0.0000 0.5000; neighbours 6 Mg at 2.10–2.12 Å
O ×1 at 0.0000 0.5000 0.5000; neighbours 6 Mg at 2.08–2.12 Å
O ×2 at 0.5000 0.7600 0.0000; neighbours 1 Fe at 2.02 Å, 4 Mg at 2.12–2.15 Å, 1 Nb at 2.19 Å
O ×2 at 0.5000 0.7501 0.5000; neighbours 6 Mg at 2.09–2.12 Å
Volume 303.6 Å³ per formula unit, formation energy -2105 kcal/mol

---

MgFeP2O7
Space group P-1 (No. 2), 22 atoms in the conventional cell
Cell: a = 5.460 Å, b = 6.340 Å, c = 7.301 Å, α = 82.07 °, β = 86.42 °, γ = 72.18 °
Mg ×2 at 0.3292 0.6558 0.6509; neighbours 6 O at 2.02–2.14 Å
Fe ×2 at 0.2620 0.1568 0.1962; neighbours 5 O at 1.98–2.19 Å
P ×2 at 0.1934 0.6821 0.0915; neighbours 4 O at 1.50–1.59 Å
P ×2 at 0.2248 0.1979 0.6125; neighbours 4 O at 1.51–1.58 Å
O ×2 at 0.1093 0.6864 0.8963; neighbours 1 P at 1.52 Å, 1 Fe at 2.08 Å, 1 Mg at 2.09 Å
O ×2 at 0.3091 0.8645 0.1103; neighbours 1 P at 1.50 Å, 1 Fe at 1.98 Å
O ×2 at 0.3597 0.4507 0.1699; neighbours 1 P at 1.52 Å, 1 Fe at 2.07 Å, 1 Mg at 2.09 Å
O ×2 at 0.6085 0.6489 0.4313; neighbours 1 P at 1.51 Å, 2 Mg at 2.02–2.14 Å
O ×2 at 0.0437 0.2201 0.4557; neighbours 1 P at 1.52 Å, 1 Mg at 2.10 Å, 1 Fe at 2.19 Å
O ×2 at 0.0686 0.2792 0.7920; neighbours 2 P at 1.58 Å
O ×2 at 0.6219 0.0428 0.3300; neighbours 1 P at 1.51 Å, 1 Mg at 2.03 Å, 1 Fe at 2.12 Å
Volume 119.1 Å³ per formula unit, formation energy -655 kcal/mol

---

Mo5TeO16
Space group P2_1/c (No. 14), 88 atoms in the conventional cell
Cell: a = 10.021 Å, b = 14.408 Å, c = 8.122 Å, β = 90.80 °
Te ×4 at 0.4859 0.1654 0.2867; neighbours 3 O at 1.81–1.99 Å
Mo ×4 at 0.8198 0.0011 0.1987; neighbours 6 O at 1.70–2.43 Å
Mo ×4 at 0.8279 0.7486 0.2808; neighbours 6 O at 1.70–2.36 Å
Mo ×4 at 0.1841 0.7480 0.1931; neighbours 6 O at 1.70–2.36 Å
Mo ×4 at 0.1730 0.9994 0.2996; neighbours 6 O at 1.69–2.41 Å
Mo ×4 at 0.4999 0.1074 0.7515; neighbours 6 O at 1.69–2.15 Å
O ×4 at 0.8134 0.2516 0.5158; neighbours 2 Mo at 1.70–2.36 Å
O ×4 at 0.3833 0.7687 0.2330; neighbours 1 Te at 1.99 Å, 2 Mo at 2.04–2.14 Å
O ×4 at 0.4888 0.6023 0.5404; neighbours 1 Mo at 1.69 Å
O ×4 at 0.7629 0.1230 0.2604; neighbours 2 Mo at 1.91 Å
O ×4 at 0.1445 0.3742 0.2608; neighbours 2 Mo at 1.86–1.89 Å
O ×4 at 0.0041 0.7774 0.7354; neighbours 2 Mo at 1.85–1.88 Å
O ×4 at 0.1747 0.2478 0.0103; neighbours 2 Mo at 1.70–2.36 Å
O ×4 at 0.8546 0.4981 0.9956; neighbours 2 Mo at 1.69–2.43 Å
O ×4 at 0.3705 0.2741 0.2692; neighbours 1 Te at 1.95 Å, 2 Mo at 2.06–2.15 Å
O ×4 at 0.4912 0.1598 0.5094; neighbours 1 Te at 1.81 Å, 1 Mo at 2.11 Å
O ×4 at 0.6408 0.5332 0.7866; neighbours 2 Mo at 1.79–2.00 Å
O ×4 at 0.1531 0.8732 0.2429; neighbours 2 Mo at 1.87 Å
O ×4 at 0.7884 0.5003 0.4927; neighbours 2 Mo at 1.70–2.41 Å
O ×4 at 0.7575 0.6258 0.2313; neighbours 2 Mo at 1.95–1.97 Å
O ×4 at 0.3666 0.9684 0.3072; neighbours 2 Mo at 1.80–1.99 Å
O ×4 at 0.9983 0.5252 0.2855; neighbours 2 Mo at 1.86–1.88 Å
Volume 293.1 Å³ per formula unit, formation energy -941 kcal/mol

---

EuPtGe
Space group P2_13 (No. 198), 12 atoms in the conventional cell
Cell: a = 6.529 Å
Eu ×4 at 0.6299 0.6299 0.6299; neighbours 7 Pt at 3.26–3.86 Å, 7 Ge at 3.30–3.76 Å, 6 Eu at 4.00 Å
Ge ×4 at 0.8324 0.1676 0.6676; neighbours 3 Pt at 2.38 Å, 7 Eu at 3.30–3.76 Å
Pt ×4 at 0.9203 0.9203 0.9203; neighbours 3 Ge at 2.38 Å, 7 Eu at 3.26–3.86 Å
Volume 69.6 Å³ per formula unit, formation energy -62 kcal/mol